Crystal structures (computed, from a machine-learned potential, ±3 kJ/mol per atom)

Sr2YAlFe2O7
Space group Ima2 (No. 46), 52 atoms in the conventional cell
Cell: a = 21.770 Å, b = 5.700 Å, c = 5.490 Å
Sr ×8 at 0.3447 0.5183 0.4831; neighbours 9 O at 2.43–3.33 Å
Y ×4 at 0.5000 0.0000 0.0119; neighbours 8 O at 2.26–2.82 Å
Al ×4 at 0.2500 0.0708 0.4932; neighbours 4 O at 1.74–1.79 Å
Fe ×8 at 0.4198 0.4967 0.9924; neighbours 5 O at 1.94–2.23 Å
O ×4 at 0.2500 0.3238 0.2994; neighbours 2 Al at 1.79 Å, 4 Sr at 2.55–3.33 Å
O ×8 at 0.4373 0.7097 0.2603; neighbours 2 Fe at 1.94–2.14 Å, 2 Y at 2.28–2.54 Å, 2 Sr at 2.60–2.96 Å
O ×8 at 0.4275 0.2883 0.7091; neighbours 2 Fe at 1.96–2.02 Å, 2 Y at 2.26–2.82 Å, 2 Sr at 2.55–2.93 Å
O ×8 at 0.3200 0.9321 0.4430; neighbours 1 Al at 1.74 Å, 1 Fe at 2.23 Å, 3 Sr at 2.43–3.03 Å
Volume 170.3 Å³ per formula unit, formation energy -3553 kJ/mol

---

Sr8Cu4Mn6Se4O15
Space group C2/m (No. 12), 74 atoms in the conventional cell
Cell: a = 5.490 Å, b = 35.075 Å, c = 5.490 Å, β = 90.05 °
Sr ×8 at 0.7472 0.1617 0.2529; neighbours 4 O at 2.45–2.60 Å, 4 Se at 3.13–3.16 Å
Sr ×8 at 0.7409 0.0551 0.2591; neighbours 11 O at 2.62–3.03 Å
Mn ×8 at 0.7546 0.1092 0.7546; neighbours 5 O at 1.94–1.99 Å, 1 Se at 3.37 Å
Mn ×4 at 0.2545 0.0000 0.2545; neighbours 5 O at 1.88–1.94 Å
Cu ×4 at 0.5000 0.2499 0.5000; neighbours 4 Se at 2.49 Å
Cu ×4 at 0.0000 0.2501 0.0000; neighbours 4 Se at 2.49 Å
Se ×8 at 0.7502 0.2054 0.7502; neighbours 4 Cu at 2.49 Å, 4 Sr at 3.13–3.16 Å, 1 Mn at 3.37 Å
O ×8 at 0.7846 0.0529 0.7846; neighbours 2 Mn at 1.88–1.99 Å, 4 Sr at 2.62–2.90 Å
O ×4 at 0.5000 0.1119 0.5000; neighbours 2 Mn at 1.98 Å, 4 Sr at 2.60–2.73 Å
O ×4 at 0.0000 0.1199 0.0000; neighbours 2 Mn at 1.94 Å, 4 Sr at 2.45–3.03 Å
O ×4 at 0.0000 0.1161 0.5000; neighbours 2 Mn at 1.96 Å, 4 Sr at 2.51–2.89 Å
O ×4 at 0.5000 0.1161 0.0000; neighbours 2 Mn at 1.96 Å, 4 Sr at 2.51–2.89 Å
O ×2 at 0.5000 0.0000 0.5000; neighbours 2 Mn at 1.91 Å, 4 Sr at 2.69 Å
O ×2 at 0.5000 0.0000 0.0000; neighbours 2 Mn at 1.94 Å, 4 Sr at 2.74 Å
O ×2 at 0.0000 0.0000 0.5000; neighbours 2 Mn at 1.94 Å, 4 Sr at 2.74 Å
Volume 528.5 Å³ per formula unit, formation energy -7927 kJ/mol

---

Nd2Mo6TeO42
Space group P-1 (No. 2), 51 atoms in the conventional cell
Cell: a = 7.319 Å, b = 8.326 Å, c = 13.349 Å, α = 79.37 °, β = 81.52 °, γ = 82.65 °
Nd ×2 at 0.2326 0.8679 0.6229; neighbours 8 O at 2.37–3.01 Å
Te ×1 at 0.0000 0.5000 0.5000; neighbours 6 O at 1.92 Å
Mo ×2 at 0.0877 0.4825 0.7340; neighbours 6 O at 1.68–2.44 Å
Mo ×2 at 0.3502 0.2601 0.5848; neighbours 6 O at 1.74–2.32 Å
Mo ×2 at 0.2271 0.2410 0.3640; neighbours 6 O at 1.72–2.27 Å
O ×2 at 0.0617 0.6645 0.5699; neighbours 1 Te at 1.92 Å, 2 Mo at 2.27–2.44 Å, 1 Nd at 2.49 Å
O ×2 at 0.0379 0.3486 0.6237; neighbours 1 Te at 1.92 Å, 2 Mo at 2.10–2.32 Å
O ×2 at 0.3405 0.4277 0.6557; neighbours 2 Mo at 1.81–2.03 Å
O ×2 at 0.8353 0.5742 0.7340; neighbours 2 Mo at 1.88–1.91 Å
O ×2 at 0.1737 0.6524 0.7633; neighbours 1 Mo at 1.75 Å, 1 Nd at 2.37 Å
O ×2 at 0.0850 0.3364 0.8390; neighbours 1 Mo at 1.68 Å
O ×2 at 0.2540 0.4257 0.4546; neighbours 1 Te at 1.93 Å, 2 Mo at 2.16 Å
O ×2 at 0.2342 0.1222 0.5055; neighbours 2 Mo at 1.97–2.03 Å, 1 Nd at 2.39 Å
O ×2 at 0.3287 0.0930 0.6834; neighbours 1 Mo at 1.74 Å, 1 Nd at 2.39 Å
O ×2 at 0.5730 0.2317 0.5200; neighbours 1 Mo at 1.74 Å, 1 Nd at 2.42 Å
O ×2 at 0.4613 0.2028 0.3243; neighbours 1 Mo at 1.72 Å, 1 Nd at 2.42 Å
O ×2 at 0.1051 0.0959 0.3320; neighbours 1 Mo at 1.74 Å, 1 Nd at 2.45 Å
O ×2 at 0.3791 0.5975 0.0779; neighbours 1 O at 1.21 Å
O ×2 at 0.6888 0.8397 0.9903; neighbours 1 O at 1.20 Å
O ×2 at 0.3008 0.7948 0.2531; neighbours 1 O at 1.21 Å
O ×2 at 0.4978 0.4750 0.8753; neighbours 1 O at 1.21 Å
O ×2 at 0.3742 0.8906 0.1846; neighbours 1 O at 1.21 Å
O ×2 at 0.3208 0.8650 0.8754; neighbours 1 O at 1.26 Å
O ×2 at 0.0544 0.9590 0.8259; neighbours 1 O at 1.27 Å, 1 Nd at 3.01 Å
O ×2 at 0.2630 0.2546 0.0689; neighbours 1 O at 1.20 Å
O ×2 at 0.1576 0.9285 0.8974; neighbours 2 O at 1.26 Å
Volume 786.6 Å³ per formula unit, formation energy -6613 kJ/mol

---

Cs2KInF6
Space group Fm-3m (No. 225), 40 atoms in the conventional cell
Cell: a = 9.181 Å
Cs ×8 at 0.7500 0.2500 0.2500; neighbours 12 F at 3.25 Å
K ×4 at 0.5000 0.5000 0.0000; neighbours 6 F at 2.53 Å
In ×4 at 0.5000 0.0000 0.0000; neighbours 6 F at 2.06 Å
F ×24 at 0.7752 0.5000 0.0000; neighbours 1 In at 2.06 Å, 1 K at 2.53 Å, 4 Cs at 3.25 Å
Volume 193.5 Å³ per formula unit, formation energy -2906 kJ/mol